Crystal structures (calculated, from a machine-learned potential, ±0.7 kcal/mol per atom)

KLiTmF5
Space group P2_1/c (No. 14), 32 atoms in the conventional cell
Cell: a = 6.376 Å, b = 11.624 Å, c = 6.214 Å, β = 113.62 °
K ×4; neighbours 9 F at 2.60–3.06 Å
Li ×4; neighbours 4 F at 1.83–1.96 Å
Tm ×4; neighbours 8 F at 2.18–2.29 Å
F ×4; neighbours 2 Tm at 2.21–2.27 Å, 2 K at 2.70–2.76 Å
F ×4; neighbours 2 Tm at 2.19–2.29 Å, 2 K at 2.60–2.67 Å
F ×4; neighbours 2 Li at 1.92–1.96 Å, 1 Tm at 2.28 Å, 2 K at 2.74–3.06 Å
F ×4; neighbours 1 Li at 1.84 Å, 2 Tm at 2.28 Å, 1 K at 2.92 Å
F ×4; neighbours 1 Li at 1.83 Å, 1 Tm at 2.18 Å, 2 K at 2.61–2.63 Å
Volume 105.5 Å³ per formula unit, formation energy -700 kcal/mol

K2LiVF6
Space group Fm-3m (No. 225), 40 atoms in the conventional cell
Cell: a = 7.945 Å
K ×8; neighbours 12 F at 2.81 Å
Li ×4; neighbours 6 F at 2.04 Å
V ×4; neighbours 6 F at 1.93 Å
F ×24; neighbours 1 V at 1.93 Å, 1 Li at 2.04 Å, 4 K at 2.81 Å
Volume 125.4 Å³ per formula unit, formation energy -742 kcal/mol
Same arrangement of atoms: Rb2LiYCl6, K2TlYF6, Cs2AgTaI6, Rb2NaTlCl6

K2LiYF6
Space group Fm-3m (No. 225), 40 atoms in the conventional cell
Cell: a = 8.345 Å
K ×8; neighbours 12 F at 2.95 Å
Li ×4; neighbours 6 F at 2.03 Å
Y ×4; neighbours 6 F at 2.14 Å
F ×24; neighbours 1 Li at 2.03 Å, 1 Y at 2.14 Å, 4 K at 2.95 Å
Volume 145.3 Å³ per formula unit, formation energy -831 kcal/mol
Same arrangement of atoms: Ca2LaSbO6, Cs2RbPbF6, Rb2TbAuCl6, Rb2NaDyCl6

KLiYF5
Space group P2_1/c (No. 14), 32 atoms in the conventional cell
Cell: a = 6.414 Å, b = 11.663 Å, c = 6.246 Å, β = 113.60 °
K ×4; neighbours 9 F at 2.60–3.08 Å
Li ×4; neighbours 4 F at 1.83–1.96 Å
Y ×4; neighbours 8 F at 2.20–2.31 Å
F ×4; neighbours 1 Li at 1.83 Å, 1 Y at 2.20 Å, 2 K at 2.62 Å
F ×4; neighbours 1 Li at 1.84 Å, 2 Y at 2.29 Å, 1 K at 2.94 Å
F ×4; neighbours 2 Y at 2.21–2.31 Å, 2 K at 2.60–2.68 Å
F ×4; neighbours 2 Y at 2.23–2.29 Å, 2 K at 2.70–2.78 Å
F ×4; neighbours 2 Li at 1.92–1.96 Å, 1 Y at 2.30 Å, 2 K at 2.75–3.08 Å
Volume 107.0 Å³ per formula unit, formation energy -706 kcal/mol

K2LuF5
Space group Pnma (No. 62), 32 atoms in the conventional cell
Cell: a = 10.659 Å, b = 7.097 Å, c = 6.504 Å
K ×8; neighbours 9 F at 2.60–3.32 Å
Lu ×4; neighbours 7 F at 2.14–2.23 Å
F ×4; neighbours 1 Lu at 2.15 Å, 4 K at 2.62–2.68 Å
F ×4; neighbours 1 Lu at 2.14 Å, 4 K at 2.71–2.81 Å
F ×4; neighbours 1 Lu at 2.14 Å, 4 K at 2.60–2.70 Å
F ×8; neighbours 2 Lu at 2.21–2.23 Å, 3 K at 2.75–3.32 Å
Volume 123.0 Å³ per formula unit, formation energy -691 kcal/mol

KLu3F10
Space group P6_3mc (No. 186), 56 atoms in the conventional cell
Cell: a = 7.985 Å, c = 13.057 Å
K ×2; neighbours 16 F at 2.71–3.13 Å
K ×2; neighbours 15 F at 2.68–3.16 Å
Lu ×6; neighbours 8 F at 2.15–2.30 Å
Lu ×6; neighbours 8 F at 2.15–2.31 Å
F ×6; neighbours 3 Lu at 2.30 Å, 1 K at 2.68 Å
F ×2; neighbours 3 Lu at 2.30 Å, 1 K at 2.71 Å
F ×2; neighbours 3 Lu at 2.29 Å
F ×6; neighbours 2 Lu at 2.15 Å, 2 K at 3.11–3.13 Å
F ×6; neighbours 2 Lu at 2.15 Å, 2 K at 3.12 Å
F ×12; neighbours 2 Lu at 2.15 Å, 2 K at 3.12–3.16 Å
F ×6; neighbours 3 Lu at 2.29 Å, 1 K at 2.71 Å
Volume 180.2 Å³ per formula unit, formation energy -1370 kcal/mol
Same arrangement of atoms: RbEr3F10, RbU3F10

### KMgF3
Space group Pm-3m (No. 221), 5 atoms in the conventional cell
Cell: a = 3.959 Å
K ×1 at 0.5000 0.5000 0.5000; neighbours 12 F at 2.80 Å
Mg ×1 at 0.0000 0.0000 0.0000; neighbours 6 F at 1.98 Å
F ×3 at 0.0000 0.5000 0.0000; neighbours 2 Mg at 1.98 Å, 4 K at 2.80 Å
Volume 62.0 Å³ per formula unit, formation energy -417 kcal/mol
Same arrangement of atoms: NpSiO3, CaSnO3, TlZnF3, BaBiO3

### KNaMg2F6
Space group Fm-3m (No. 225), 40 atoms in the conventional cell
Cell: a = 7.836 Å
K ×4 at 0.0000 0.0000 0.5000; neighbours 12 F at 2.77 Å
Na ×4 at 0.0000 0.0000 0.0000; neighbours 12 F at 2.77 Å
Mg ×8 at 0.7500 0.7500 0.7500; neighbours 6 F at 1.96 Å
F ×24 at 0.7500 0.7500 0.0000; neighbours 2 Mg at 1.96 Å, 2 Na at 2.77 Å, 2 K at 2.77 Å
Volume 120.3 Å³ per formula unit, formation energy -821 kcal/mol
Same arrangement of atoms: KGdNb2O6, NaLaRu2O6, BaLaFe2O6, TlLaTi2O6

### KNa3Mg4F12
Space group Pm (No. 6), 20 atoms in the conventional cell
Cell: a = 5.421 Å, b = 7.743 Å, c = 5.465 Å, β = 90.20 °
K ×1 at 0.4931 0.0000 0.5180; neighbours 12 F at 2.54–3.27 Å
Na ×1 at 0.9979 0.0000 0.0298; neighbours 8 F at 2.30–2.86 Å
Na ×1 at 0.5003 0.5000 0.4712; neighbours 9 F at 2.39–2.83 Å
Na ×1 at 0.0034 0.5000 0.9747; neighbours 8 F at 2.31–2.77 Å
Mg ×2 at 0.0011 0.2543 0.5015; neighbours 6 F at 1.95–2.00 Å
Mg ×2 at 0.4990 0.7463 0.9981; neighbours 6 F at 1.95–2.00 Å
F ×2 at 0.1997 0.2049 0.7994; neighbours 2 Mg at 1.99 Å, 2 Na at 2.30–2.70 Å, 1 K at 2.73 Å
F ×2 at 0.2906 0.7524 0.2893; neighbours 2 Mg at 1.96 Å, 2 Na at 2.47–2.86 Å, 1 K at 2.54 Å
F ×2 at 0.7910 0.7039 0.2096; neighbours 2 Mg at 1.98 Å, 3 Na at 2.34–2.74 Å, 1 K at 3.27 Å
F ×2 at 0.7055 0.2789 0.7055; neighbours 2 Mg at 1.96 Å, 2 Na at 2.41–2.77 Å, 1 K at 2.65 Å
F ×1 at 0.5693 0.0000 0.0123; neighbours 2 Mg at 2.00 Å, 1 Na at 2.32 Å, 2 K at 2.73–2.80 Å
F ×1 at 0.9660 0.0000 0.4529; neighbours 2 Mg at 2.00 Å, 1 Na at 2.32 Å, 2 K at 2.59–2.88 Å
F ×1 at 0.4292 0.5000 0.9836; neighbours 2 Mg at 1.95 Å, 3 Na at 2.31–2.83 Å
F ×1 at 0.0672 0.5000 0.5506; neighbours 2 Mg at 1.95 Å, 2 Na at 2.34–2.39 Å
Volume 229.4 Å³ per formula unit, formation energy -1641 kcal/mol

### K2Na2MgNb2O2F10
Space group P-4m2 (No. 115), 19 atoms in the conventional cell
Cell: a = 6.011 Å, c = 8.657 Å
K ×1 at 0.5000 0.5000 0.0000; neighbours 12 F at 2.84–3.01 Å
K ×1 at 0.0000 0.0000 0.0000; neighbours 12 F at 2.81–3.01 Å
Na ×2 at 0.0000 0.5000 0.2627; neighbours 5 F at 2.31–2.35 Å, 1 O at 2.49 Å
Mg ×1 at 0.5000 0.5000 0.5000
Nb ×2 at 0.0000 0.5000 0.7498; neighbours 1 O at 1.73 Å, 5 F at 1.96–2.13 Å
O ×2 at 0.0000 0.5000 0.5499; neighbours 1 Nb at 1.73 Å, 1 Na at 2.49 Å
F ×2 at 0.0000 0.5000 0.9953; neighbours 1 Nb at 2.13 Å, 1 Na at 2.31 Å, 4 K at 3.01 Å
F ×8 at 0.2255 0.2698 0.7863; neighbours 1 Nb at 1.96 Å, 1 Na at 2.35 Å, 2 K at 2.81–2.84 Å
Volume 312.8 Å³ per formula unit, formation energy -1268 kcal/mol

### K2NaMgTiOF5
Space group P1 (No. 1), 11 atoms in the conventional cell
Cell: a = 5.338 Å, b = 6.105 Å, c = 6.868 Å, α = 72.99 °, β = 83.77 °, γ = 66.39 °
K ×1 at 0.8477 0.4553 0.3083; neighbours 6 F at 2.63–2.89 Å, 1 O at 2.69 Å
K ×1 at 0.1632 0.7604 0.4337; neighbours 6 F at 2.55–3.34 Å, 1 O at 2.68 Å
Na ×1 at 0.6498 0.8423 0.7372; neighbours 4 F at 2.23–2.38 Å
Mg ×1 at 0.4830 0.1323 0.1641; neighbours 3 F at 1.87–1.99 Å, 1 O at 1.93 Å
Ti ×1 at 0.9713 0.1611 0.8759; neighbours 1 O at 1.79 Å, 3 F at 1.90–2.02 Å
O ×1 at 0.1428 0.1276 0.0985; neighbours 1 Ti at 1.79 Å, 1 Mg at 1.93 Å, 2 K at 2.68 Å
F ×1 at 0.3857 0.4101 0.2632; neighbours 1 Mg at 1.87 Å, 3 K at 2.55–2.76 Å
F ×1 at 0.5952 0.8729 0.4105; neighbours 1 Mg at 1.90 Å, 1 Na at 2.24 Å, 3 K at 2.63–2.84 Å
F ×1 at 0.8874 0.0844 0.6347; neighbours 1 Ti at 1.99 Å, 1 Na at 2.23 Å, 2 K at 2.61–2.64 Å
F ×1 at 0.9736 0.4670 0.7018; neighbours 1 Ti at 1.90 Å, 1 Na at 2.31 Å, 2 K at 2.60–2.88 Å
F ×1 at 0.7858 0.9261 0.0178; neighbours 1 Mg at 1.99 Å, 1 Ti at 2.02 Å, 1 Na at 2.38 Å, 2 K at 2.89–3.34 Å
Volume 196.1 Å³ per formula unit, formation energy -739 kcal/mol

### K2NaMgVOF5
Space group P1 (No. 1), 11 atoms in the conventional cell
Cell: a = 5.737 Å, b = 5.768 Å, c = 5.892 Å, α = 64.29 °, β = 85.25 °, γ = 63.06 °
K ×1 at 0.4251 0.2227 0.1624; neighbours 7 F at 2.48–3.08 Å, 1 O at 2.71 Å
K ×1 at 0.6456 0.7723 0.7998; neighbours 7 F at 2.52–3.25 Å, 2 O at 2.87–2.94 Å
Na ×1 at 0.2533 0.5683 0.5629; neighbours 4 F at 2.11–2.30 Å, 1 O at 2.23 Å
Mg ×1 at 0.8139 0.4130 0.4347; neighbours 1 O at 1.91 Å, 4 F at 1.93–2.15 Å
V ×1 at 0.0180 0.0020 0.9825; neighbours 5 F at 2.02–2.27 Å, 1 O at 2.03 Å
O ×1 at 0.6730 0.2909 0.7443; neighbours 1 Mg at 1.91 Å, 1 V at 2.03 Å, 1 Na at 2.23 Å, 3 K at 2.71–2.94 Å
F ×1 at 0.1704 0.2021 0.6478; neighbours 1 Mg at 2.02 Å, 1 V at 2.15 Å, 1 Na at 2.21 Å, 2 K at 2.59–3.08 Å
F ×1 at 0.1060 0.7124 0.8429; neighbours 1 V at 2.02 Å, 1 Na at 2.11 Å, 3 K at 2.48–3.25 Å
F ×1 at 0.9339 0.2456 0.2003; neighbours 1 Mg at 1.93 Å, 1 V at 2.17 Å, 3 K at 2.72–3.01 Å
F ×1 at 0.8760 0.7527 0.2964; neighbours 1 Mg at 1.96 Å, 1 V at 2.16 Å, 1 Na at 2.30 Å, 3 K at 2.61–3.25 Å
F ×1 at 0.4284 0.7034 0.2113; neighbours 1 Mg at 2.15 Å, 1 Na at 2.21 Å, 1 V at 2.27 Å, 3 K at 2.59–2.92 Å
Volume 155.0 Å³ per formula unit, formation energy -730 kcal/mol